## Mixtures of solids and their lowest-energy products at 0 K (calculated, machine-learned potential)

2 Mg3N2 + 4 Ta3N5 = 3 N2 + 6 MgTa2N3
Formation energies (kJ/mol): Mg3N2 −438; Ta3N5 −812; N2 0; MgTa2N3 −767.
ΔE = 3×(0) + 6×(−767) − 2×(−438) − 4×(−812) = −478 ± 300 kJ/mol

CrN + GdN: no products of lower energy found

3 PdS2 + 6 Fe = FePd3 + 4 FeS + FeS2
Formation energies (kJ/mol): PdS2 −94.3; Fe 0.0; FePd3 −63.9; FeS −89.7; FeS2 −167.9.
ΔE = 1×(−63.9) + 4×(−89.7) + 1×(−167.9) − 3×(−94.3) − 6×(0.0) ≈ −308 ± 50 kJ/mol

---

Mg3N2 + Cr: no products of lower energy found

SnS2 + Ac2S3: no products of lower energy found

2 AgI + Ba = 2 Ag + BaI2
Formation energies (kJ/mol): AgI -62; Ba 0; Ag 0; BaI2 -610.
ΔE = 2×(0) + 1×(-610) − 2×(-62) − 1×(0) = -486 ± 10 kJ/mol

---

Mg3N2 + GdN: no products of lower energy found

GdBr3 + SbBr3: no products of lower energy found

CdSe + Np2Se5: no products of lower energy found

3 WCl4 + 4 Ce = 3 W + 4 CeCl3
Formation energies (kcal/mol): WCl4 -111.6; Ce 0.0; W 0.0; CeCl3 -253.0.
ΔE = 3×(0.0) + 4×(-253.0) − 3×(-111.6) − 4×(0.0) ≈ -677 ± 9 kcal/mol

12 Yb2Se3 + 5 Pt = Pt5Se4 + 8 Yb3Se4
Formation energies (kcal/mol): Yb2Se3 -214.85; Pt 0.00; Pt5Se4 -59.14; Yb3Se4 -317.64.
ΔE = 1×(-59.14) + 8×(-317.64) − 12×(-214.85) − 5×(0.00) ≈ -22 ± 40 kcal/mol

RbI + PbI2 = RbPbI3
Formation energies (kcal/mol): RbI -80; PbI2 -42; RbPbI3 -124.
ΔE = 1×(-124) − 1×(-80) − 1×(-42) = -2 ± 0.8 kcal/mol

CeBr3 + CdBr2: no products of lower energy found

LuBr3 + Sc: no products of lower energy found

---

## Solid-state reactions, energies at 0 K

2 Mg3N2 + 3 ZrF4 = 6 MgF2 + Zr3N4   -1269 ± 80 kJ/mol
3 Cs2O + Lu2Se3 = 3 Cs2Se + Lu2O3   -999 ± 40 kJ/mol
3 Li2S + 2 AlCl3 = 6 LiCl + Al2S3   -336 ± 40 kJ/mol
Al2Se3 + 2 YN = 2 AlN + Y2Se3   -436 ± 30 kJ/mol
3 CaBr2 + Y2O3 = 3 CaO + 2 YBr3   366 ± 20 kJ/mol
4 LaBr3 + 3 HfO2 = 2 La2O3 + 3 HfBr4   1197 ± 40 kJ/mol
3 LiI + LaN = Li3N + LaI3   247 ± 30 kJ/mol
2 Cs2Se + ZrTe2 = 2 Cs2Te + ZrSe2   -104 ± 30 kJ/mol
Na2S + CaBr2 = 2 NaBr + CaS   -142 ± 13 kJ/mol
3 BeTe + 2 YCl3 = 3 BeCl2 + Y2Te3   45 ± 40 kJ/mol